Solid-state reactions, energies at 0 K (calculated)

K2O + SrBr2 → 2 KBr + SrO
Formation energies (eV): K2O -3.63; SrBr2 -7.36; KBr -4.01; SrO -6.15.
ΔE = 2×(-4.01) + 1×(-6.15) − 1×(-3.63) − 1×(-7.36) = -3.18 ± 0.1 eV

3 BeCl2 + Gd2S3 → 3 BeS + 2 GdCl3
Formation energies (eV): BeCl2 -5.191; Gd2S3 -11.974; BeS -2.671; GdCl3 -10.527.
ΔE = 3×(-2.671) + 2×(-10.527) − 3×(-5.191) − 1×(-11.974) ≈ -1.52 ± 0.3 eV

4 CsF + HfS2 → 2 Cs2S + HfF4
Formation energies (eV): CsF -5.7554; HfS2 -5.3387; Cs2S -3.7430; HfF4 -20.1182.
ΔE = 2×(-3.7430) + 1×(-20.1182) − 4×(-5.7554) − 1×(-5.3387) ≈ 0.76 ± 0.3 eV